# Relaxed crystal structure (computed, from a machine-learned potential, ±0.7 kcal/mol per atom)

### Fe3O2F4
Space group P-1 (No. 2), 18 atoms in the conventional cell
Cell: a = 4.692 Å, b = 5.591 Å, c = 7.662 Å, α = 85.10 °, β = 87.85 °, γ = 86.94 °
Fe ×1 at 0.0000 0.5000 0.5000; neighbours 2 O at 1.95 Å, 4 F at 1.99–2.04 Å
Fe ×2 at 0.0267 0.1431 0.8342; neighbours 3 O at 1.86–1.97 Å, 3 F at 1.99–2.17 Å
Fe ×1 at 0.5000 0.0000 0.5000; neighbours 2 O at 1.95 Å, 4 F at 2.00–2.02 Å
Fe ×2 at 0.5127 0.3239 0.1568; neighbours 1 O at 1.87 Å, 5 F at 2.01–2.13 Å
O ×2 at 0.1944 0.8635 0.9436; neighbours 3 Fe at 1.86–1.96 Å
O ×2 at 0.1981 0.2069 0.5971; neighbours 3 Fe at 1.95–1.97 Å
F ×2 at 0.2981 0.0260 0.2738; neighbours 3 Fe at 2.00–2.11 Å
F ×2 at 0.2993 0.7020 0.5937; neighbours 3 Fe at 2.02–2.13 Å
F ×2 at 0.2919 0.3648 0.9273; neighbours 3 Fe at 1.99–2.06 Å
F ×2 at 0.2011 0.5292 0.2658; neighbours 3 Fe at 1.99–2.17 Å
Volume 99.9 Å³ per formula unit, formation energy -450 kcal/mol

# Relaxed crystal structures (±0.03 eV/atom)

Li3MnVP3O12
Space group P1 (No. 1), 80 atoms in the conventional cell
Cell: a = 8.267 Å, b = 8.322 Å, c = 14.963 Å, α = 76.47 °, β = 74.63 °, γ = 61.61 °
Li: neighbours 4 to 6 O at 1.92–2.46 Å
Mn: neighbours 6 O at 1.86–2.24 Å
V: neighbours 6 O at 1.92–2.11 Å
P: neighbours 4 O at 1.50–1.56 Å
O: neighbours 1 P at 1.50–1.56 Å, 0 to 1 V at 1.92–2.11 Å, 0 to 2 Li at 1.92–2.46 Å, 0 to 1 Mn at 1.86–2.24 Å
Volume 216.5 Å³ per formula unit, formation energy -2.547 eV/atom

---

GdCu5Te4
Space group P1 (No. 1), 10 atoms in the conventional cell
Cell: a = 4.297 Å, b = 7.448 Å, c = 8.044 Å, α = 114.05 °, β = 105.46 °, γ = 90.02 °
Gd ×1 at 0.5100 0.5336 0.0212; neighbours 6 Te at 2.99–3.22 Å, 8 Cu at 3.11–3.79 Å, 2 Gd at 4.30 Å
Cu ×1 at 0.9655 0.7844 0.9309; neighbours 3 Te at 2.56 Å, 1 Cu at 2.58 Å, 2 Gd at 3.11 Å
Cu ×1 at 0.8041 0.4861 0.6021; neighbours 4 Cu at 2.58–2.99 Å, 4 Te at 2.58–2.81 Å, 2 Gd at 3.78–3.79 Å
Cu ×1 at 0.3227 0.0508 0.6464; neighbours 4 Te at 2.56–2.67 Å, 2 Cu at 2.84 Å, 1 Gd at 3.54 Å
Cu ×1 at 0.1848 0.5005 0.3697; neighbours 4 Te at 2.62–2.75 Å, 2 Cu at 2.82–2.85 Å, 2 Gd at 3.54 Å
Cu ×1 at 0.7009 0.0442 0.4032; neighbours 4 Te at 2.60–2.65 Å, 3 Cu at 2.84–2.99 Å, 1 Gd at 3.70 Å
Te ×1 at 0.1366 0.8172 0.2743; neighbours 5 Cu at 2.57–2.75 Å, 2 Gd at 3.07 Å
Te ×1 at 0.6182 0.2837 0.2373; neighbours 4 Cu at 2.58–2.62 Å, 1 Gd at 2.99 Å
Te ×1 at 0.8868 0.2486 0.7745; neighbours 4 Cu at 2.56–2.63 Å, 2 Gd at 3.06 Å
Te ×1 at 0.3705 0.7509 0.7404; neighbours 6 Cu at 2.56–2.81 Å, 1 Gd at 3.22 Å
Volume 224.8 Å³ per formula unit, formation energy -0.484 eV/atom